Reaction energies between solids at 0 K (calculated, from a machine-learned potential)

2 CsBr + LiBr -> Cs2LiBr3   0 ± 1 kcal/mol
3 BaO + TiO2 -> Ba3TiO5   -45 ± 3 kcal/mol
2 CsBr + CdBr2 -> Cs2CdBr4   -4 ± 1.2 kcal/mol
2 KI + LaI3 -> K2LaI5   -3 ± 1.3 kcal/mol
TiS2 + K2S -> K2TiS3   -27 ± 3 kcal/mol
MnO + CdO -> CdMnO2   1 ± 1.5 kcal/mol

* * *

4 Bi2Se3 + Rb2Se → Rb2Bi8Se13   -32 ± 16 kcal/mol
TiO2 + Tl2O → Tl2TiO3   -9 ± 2 kcal/mol